Relaxed crystal structures (calculated, ±0.05 eV per atom)

### CuLuFeO4
Space group R3m (No. 160), 21 atoms in the conventional cell
Cell: a = 3.479 Å, c = 23.784 Å
Lu ×3 at 0.0000 0.0000 0.9962; neighbours 8 O at 2.20–3.07 Å
Fe ×3 at 0.0000 0.0000 0.7882; neighbours 5 O at 1.90–2.01 Å
Cu ×3 at 0.3333 0.6667 0.8785; neighbours 5 O at 1.90–2.05 Å
O ×3 at 0.3333 0.6667 0.9582; neighbours 1 Cu at 1.90 Å, 3 Lu at 2.20 Å
O ×3 at 0.0000 0.0000 0.7082; neighbours 1 Fe at 1.90 Å, 3 Lu at 2.28 Å
O ×3 at 0.3333 0.6667 0.7922; neighbours 3 Fe at 2.01 Å, 1 Cu at 2.05 Å, 1 Lu at 3.07 Å
O ×3 at 0.0000 0.0000 0.8689; neighbours 1 Fe at 1.92 Å, 3 Cu at 2.02 Å, 1 Lu at 3.03 Å
Volume 83.1 Å³ per formula unit, formation energy -15.42 eV per formula unit

### Mg14FeCu
Space group Amm2 (No. 38), 32 atoms in the conventional cell
Cell: a = 9.878 Å, b = 6.307 Å, c = 10.670 Å
Mg ×2 at 0.5000 0.5000 0.8365; neighbours 12 Mg at 3.06–3.26 Å
Mg ×2 at 0.5000 0.0000 0.8355; neighbours 12 Mg at 3.06–3.25 Å
Mg ×4 at 0.0000 0.2511 0.6004; neighbours 2 Cu at 2.89–3.31 Å, 2 Fe at 2.93–3.27 Å, 8 Mg at 2.99–3.17 Å
Mg ×4 at 0.5000 0.2505 0.5819; neighbours 12 Mg at 3.06–3.30 Å
Mg ×8 at 0.2226 0.2513 0.4093; neighbours 1 Fe at 2.83 Å, 1 Cu at 2.84 Å, 10 Mg at 3.00–3.30 Å
Mg ×4 at 0.2466 0.5000 0.6682; neighbours 11 Mg at 2.99–3.19 Å, 1 Fe at 3.00 Å
Mg ×4 at 0.2466 0.0000 0.6655; neighbours 1 Cu at 2.98 Å, 11 Mg at 2.99–3.17 Å
Fe ×2 at 0.0000 0.5000 0.8327; neighbours 10 Mg at 2.83–3.27 Å, 2 Cu at 3.15 Å
Cu ×2 at 0.0000 0.0000 0.8269; neighbours 10 Mg at 2.84–3.31 Å, 2 Fe at 3.15 Å
Volume 332.4 Å³ per formula unit, formation energy 1.38 eV per formula unit

* * *

Relaxed crystal structures (±0.7 kcal/mol per atom)

### MgCu2Fe4O8
Space group Cm (No. 8), 30 atoms in the conventional cell
Cell: a = 10.322 Å, b = 5.755 Å, c = 6.645 Å, β = 128.23 °
Mg ×2 at 0.1253 0.0000 0.8653
Fe ×2 at 0.3981 0.5000 0.9266
Fe ×2 at 0.3628 0.0000 0.8371
Fe ×2 at 0.1268 0.5000 0.3954
Fe ×2 at 0.1196 0.5000 0.8728
Cu ×4 at 0.8701 0.7499 0.3696
O ×4 at 0.1933 0.7376 0.7236
O ×2 at 0.8826 0.5000 0.1753
O ×2 at 0.8833 0.5000 0.5670
O ×2 at 0.8628 0.0000 0.1760
O ×2 at 0.8674 0.0000 0.5725
O ×4 at 0.5598 0.2486 0.0254
Volume 155.0 Å³ per formula unit, formation energy -508 kcal/mol

### MgCuFeO2
Space group R3m (No. 160), 15 atoms in the conventional cell
Cell: a = 2.989 Å, c = 22.718 Å
Mg ×3 at 0.6667 0.3333 0.0707
Fe ×3 at 0.3333 0.6667 0.1829
Cu ×3 at 0.6667 0.3333 0.3095
O ×3 at 0.6667 0.3333 0.2222
O ×3 at 0.0000 0.0000 0.1194
Volume 58.6 Å³ per formula unit, formation energy -152 kcal/mol

### MgCu2Fe4O8
Space group P1 (No. 1), 15 atoms in the conventional cell
Cell: a = 5.124 Å, b = 5.714 Å, c = 6.084 Å, α = 116.75 °, β = 91.89 °, γ = 97.08 °
Mg ×1 at 0.3784 0.1277 0.2539
Fe ×1 at 0.8342 0.0164 0.9743
Fe ×1 at 0.8892 0.1871 0.5220
Fe ×1 at 0.3821 0.1377 0.7562
Fe ×1 at 0.3216 0.6032 0.6917
Cu ×1 at 0.3645 0.6159 0.1809
Cu ×1 at 0.8823 0.6257 0.2708
O ×1 at 0.1347 0.4002 0.8471
O ×1 at 0.6248 0.3102 0.0917
O ×1 at 0.5683 0.3383 0.6017
O ×1 at 0.6836 0.8792 0.1821
O ×1 at 0.1090 0.4095 0.3746
O ×1 at 0.1552 0.9343 0.4241
O ×1 at 0.1786 0.9321 0.9108
O ×1 at 0.6186 0.8575 0.6683
Volume 157.0 Å³ per formula unit, formation energy -517 kcal/mol

### Mg14CuFeO16
Space group P4/mmm (No. 123), 32 atoms in the conventional cell
Cell: a = 8.413 Å, c = 4.172 Å
Mg ×2 at 0.0000 0.5000 0.0000
Mg ×4 at 0.0000 0.2515 0.5000
Mg ×4 at 0.5000 0.2498 0.5000
Mg ×4 at 0.2519 0.2519 0.0000
Fe ×1 at 0.0000 0.0000 0.0000
Cu ×1 at 0.5000 0.5000 0.0000
O ×4 at 0.2511 0.0000 0.0000
O ×4 at 0.2439 0.5000 0.0000
O ×4 at 0.2499 0.2499 0.5000
O ×1 at 0.0000 0.0000 0.5000
O ×2 at 0.0000 0.5000 0.5000
O ×1 at 0.5000 0.5000 0.5000
Volume 295.3 Å³ per formula unit, formation energy -2110 kcal/mol
Same arrangement of atoms: Mg14HfTiO16, Mg14NiHfO16, Mg14CoHfO16, NaMg14CeO16

### MgCuFe5O8
Space group Imm2 (No. 44), 30 atoms in the conventional cell
Cell: a = 5.847 Å, b = 6.105 Å, c = 9.101 Å
Mg ×2 at 0.0000 0.5000 0.2193
Fe ×2 at 0.5000 0.0000 0.4253
Fe ×4 at 0.5000 0.2607 0.1189
Fe ×4 at 0.7169 0.5000 0.4331
Cu ×2 at 0.0000 0.0000 0.2887
O ×4 at 0.2746 0.0000 0.1367
O ×4 at 0.0000 0.7066 0.3929
O ×4 at 0.5000 0.7120 0.3451
O ×4 at 0.2629 0.5000 0.0964
Volume 162.4 Å³ per formula unit, formation energy -519 kcal/mol

### MgCu2Fe4O8
Space group P-1 (No. 2), 15 atoms in the conventional cell
Cell: a = 6.008 Å, b = 6.012 Å, c = 6.042 Å, α = 117.91 °, β = 91.52 °, γ = 119.81 °
Mg ×1 at 0.0000 0.5000 0.0000
Fe ×2 at 0.8560 0.7681 0.6344
Fe ×1 at 0.5000 0.5000 0.0000
Fe ×1 at 0.5000 0.0000 0.0000
Cu ×2 at 0.7058 0.2020 0.4993
O ×2 at 0.2646 0.5150 0.7668
O ×2 at 0.2463 0.4605 0.2069
O ×2 at 0.7514 0.9633 0.2019
O ×2 at 0.2714 0.9807 0.2385
Volume 157.5 Å³ per formula unit, formation energy -531 kcal/mol

### MgCu2Fe4O8
Space group Imm2 (No. 44), 30 atoms in the conventional cell
Cell: a = 5.597 Å, b = 5.843 Å, c = 10.136 Å
Mg ×2 at 0.0000 0.0000 0.0330
Fe ×2 at 0.5000 0.0000 0.4908
Fe ×2 at 0.0000 0.0000 0.2895
Fe ×4 at 0.7691 0.5000 0.3129
Cu ×4 at 0.5000 0.2416 0.1193
O ×4 at 0.0000 0.7281 0.3807
O ×4 at 0.2572 0.0000 0.1573
O ×4 at 0.2617 0.5000 0.1186
O ×4 at 0.5000 0.7241 0.3936
Volume 165.7 Å³ per formula unit, formation energy -484 kcal/mol

### MgCuFe4O8
Space group C2/m (No. 12), 28 atoms in the conventional cell
Cell: a = 10.313 Å, b = 5.854 Å, c = 5.816 Å, β = 124.32 °
Mg ×2 at 0.0000 0.5000 0.5000
Fe ×4 at 0.1149 0.0000 0.3594
Fe ×4 at 0.2500 0.7500 0.0000
Cu ×2 at 0.0000 0.5000 0.0000
O ×4 at 0.7549 0.5000 0.2433
O ×4 at 0.2329 0.0000 0.7484
O ×8 at 0.9862 0.7366 0.2274
Volume 145.0 Å³ per formula unit, formation energy -576 kcal/mol